Relaxed crystal structures (calculated, ±0.05 eV/atom)

CdCoVO5
Space group P2_1/c (No. 14), 32 atoms in the conventional cell
Cell: a = 5.709 Å, b = 7.605 Å, c = 10.037 Å, β = 120.88 °
V ×4 at 0.5410 0.6745 0.2912
Cd ×4 at 0.0632 0.4118 0.3351
Co ×2 at 0.0000 0.0000 0.5000
Co ×2 at 0.5000 0.0000 0.5000
O ×4 at 0.1934 0.6511 0.1986
O ×4 at 0.3398 0.3297 0.8362
O ×4 at 0.6348 0.8723 0.3913
O ×4 at 0.1611 0.8844 0.4117
O ×4 at 0.7034 0.5128 0.4254
Volume 93.5 Å³ per formula unit, formation energy -1.732 eV/atom

---

Cd4CoS5
Space group Cm (No. 8), 40 atoms in the conventional cell
Cell: a = 14.983 Å, b = 4.047 Å, c = 15.535 Å, β = 92.73 °
Cd ×2 at 0.2660 0.0000 0.9627
Cd ×2 at 0.1661 0.5000 0.1668
Cd ×2 at 0.0702 0.0000 0.3722
Cd ×2 at 0.4662 0.0000 0.5686
Cd ×2 at 0.3612 0.5000 0.7596
Cd ×2 at 0.0364 0.5000 0.9242
Cd ×2 at 0.4338 0.5000 0.1355
Cd ×2 at 0.3322 0.0000 0.3451
Co ×2 at 0.2314 0.5000 0.5400
Co ×2 at 0.1349 0.0000 0.7264
S ×2 at 0.1203 0.0000 0.8750
S ×2 at 0.0171 0.5000 0.0856
S ×2 at 0.4175 0.5000 0.2972
S ×2 at 0.3063 0.0000 0.5053
S ×2 at 0.2064 0.5000 0.6868
S ×2 at 0.2828 0.5000 0.0571
S ×2 at 0.1847 0.0000 0.2605
S ×2 at 0.0922 0.5000 0.4662
S ×2 at 0.4912 0.5000 0.6621
S ×2 at 0.3826 0.0000 0.8532
Volume 235.2 Å³ per formula unit, formation energy -0.709 eV/atom

---

Tb4CoCd
Space group F-43m (No. 216), 96 atoms in the conventional cell
Cell: a = 13.406 Å
Tb ×24 at 0.7500 0.5610 0.2500
Tb ×16 at 0.4028 0.9028 0.4028
Tb ×24 at 0.1877 0.0000 0.5000
Cd ×16 at 0.8296 0.6704 0.8296
Co ×16 at 0.1096 0.6096 0.6096
Volume 150.6 Å³ per formula unit, formation energy -0.233 eV/atom
Same arrangement of atoms: MgSm4Rh, MgTb4Ni, Dy4PtCd, MgLa4Ru

---

Cs2CdCr4H4O16
Space group P-1 (No. 2), 27 atoms in the conventional cell
Cell: a = 7.368 Å, b = 7.957 Å, c = 7.977 Å, α = 90.79 °, β = 116.69 °, γ = 98.21 °
Cs ×2 at 0.7237 0.8271 0.2573
Cr ×2 at 0.2565 0.6794 0.4856
Cr ×2 at 0.7115 0.8449 0.7588
Cd ×1 at 0.0000 0.5000 0.0000
H ×2 at 0.7586 0.1950 0.9861
H ×2 at 0.8053 0.2859 0.1768
O ×2 at 0.9060 0.9258 0.7299
O ×2 at 0.7722 0.3069 0.0466
O ×2 at 0.8317 0.2198 0.3964
O ×2 at 0.4986 0.2074 0.4710
O ×2 at 0.9013 0.3290 0.7399
O ×2 at 0.7176 0.5071 0.4458
O ×2 at 0.7533 0.6733 0.8717
O ×2 at 0.3434 0.0186 0.1245
Volume 412.0 Å³ per formula unit, formation energy -1.644 eV/atom

---

CdCuCr4O8
Space group F-43m (No. 216), 56 atoms in the conventional cell
Cell: a = 8.440 Å
Cr ×16 at 0.6247 0.3753 0.8753
Cd ×4 at 0.5000 0.0000 0.0000
Cu ×4 at 0.7500 0.2500 0.2500
O ×16 at 0.8567 0.1433 0.6433
O ×16 at 0.8874 0.1126 0.1126
Volume 150.3 Å³ per formula unit, formation energy -1.997 eV/atom
Same arrangement of atoms: ZnCuCr4Se8, CoCr4FeS8, CuCr4InSe8, ZnMnFe4O8

---

CdCu2Cr6O12
Space group I-4m2 (No. 119), 84 atoms in the conventional cell
Cell: a = 6.056 Å, c = 23.964 Å
Cr ×8 at 0.7499 0.5000 0.2074
Cr ×8 at 0.2530 0.0000 0.0393
Cr ×8 at 0.2470 0.0000 0.3777
Cd ×4 at 0.5000 0.5000 0.3357
Cu ×2 at 0.0000 0.0000 0.5000
Cu ×4 at 0.0000 0.5000 0.4197
Cu ×2 at 0.5000 0.0000 0.2500
O ×8 at 0.5000 0.2034 0.3808
O ×8 at 0.0000 0.7082 0.2115
O ×8 at 0.5000 0.2162 0.0390
O ×8 at 0.0000 0.2177 0.3761
O ×8 at 0.5000 0.7180 0.2061
O ×8 at 0.0000 0.2125 0.0427
Volume 219.7 Å³ per formula unit, formation energy -1.973 eV/atom